## Relaxed crystal structures (computed, ±3 kJ/mol per atom)

### Cs5Ni2CeN12O24
Space group Pn-3 (No. 201), 88 atoms in the conventional cell, origin choice 2
Cell: a = 10.850 Å
Cs ×4 at 0.0000 0.0000 0.5000
Cs ×6 at 0.7500 0.2500 0.2500
Ce ×2 at 0.7500 0.7500 0.7500
Ni ×4 at 0.5000 0.5000 0.0000
N ×24 at 0.9747 0.0444 0.1863
O ×24 at 0.0038 0.7372 0.3852
O ×24 at 0.7476 0.5327 0.8763
Volume 638.7 Å³ per formula unit, formation energy −3552 kJ/mol

### Cs2CeN5O17
Space group C2/c (No. 15), 100 atoms in the conventional cell
Cell: a = 11.017 Å, b = 8.954 Å, c = 16.135 Å, β = 106.24 °
Cs ×8 at 0.8175 0.5430 0.0743
Ce ×4 at 0.0000 0.0330 0.2500
N ×8 at 0.0058 0.1627 0.4511
N ×8 at 0.2348 0.4730 0.1594
N ×4 at 0.0000 0.3532 0.2500
O ×8 at 0.9462 0.8230 0.0048
O ×8 at 0.0531 0.1014 0.1221
O ×8 at 0.1159 0.2033 0.4640
O ×8 at 0.7319 0.5230 0.2644
O ×8 at 0.3250 0.4431 0.1267
O ×8 at 0.1253 0.4542 0.1185
O ×8 at 0.0978 0.2775 0.2877
O ×4 at 0.0000 0.4876 0.2500
O ×8 at 0.9624 0.7862 0.2750
Volume 382.1 Å³ per formula unit, formation energy −2265 kJ/mol

### Cs2CeO3
Space group Cmce (No. 64), 48 atoms in the conventional cell
Cell: a = 6.662 Å, b = 13.178 Å, c = 14.109 Å
Cs ×8 at 0.5000 0.3820 0.4157
Cs ×8 at 0.0000 0.5534 0.3616
Ce ×8 at 0.0000 0.7478 0.1571
O ×8 at 0.7500 0.2894 0.2500
O ×8 at 0.5000 0.3412 0.0433
O ×8 at 0.0000 0.5958 0.1355
Volume 154.8 Å³ per formula unit, formation energy −1445 kJ/mol

### Cs2CeO3
Space group C2/c (No. 15), 48 atoms in the conventional cell
Cell: a = 6.701 Å, b = 13.032 Å, c = 14.167 Å, β = 93.04 °
Cs ×8 at 0.7502 0.1308 0.0841
Cs ×8 at 0.7583 0.8044 0.1378
Ce ×8 at 0.7451 0.9969 0.3414
O ×4 at 0.5000 0.0613 0.2500
O ×8 at 0.7777 0.0911 0.4541
O ×8 at 0.6907 0.8475 0.3688
O ×4 at 0.0000 0.9923 0.7500
Volume 154.4 Å³ per formula unit, formation energy −1446 kJ/mol